# Reaction energies between solids at 0 K (calculated)

B2O3 + 3 Ag2O → 2 Ag3BO3   -27 ± 20 kJ/mol
P2O5 + V2O5 → 2 VPO5   -171 ± 20 kJ/mol
3 P2O5 + Eu2O3 → 2 EuP3O9   -703 ± 40 kJ/mol
P2O5 + 3 Fe2O3 → 2 Fe3PO7   -198 ± 40 kJ/mol


Re2O7 + 5 Li2O = 2 Li5ReO6
Formation energies (kcal/mol): Re2O7 -307.6; Li2O -143.6; Li5ReO6 -586.8.
ΔE = 2×(-586.8) − 1×(-307.6) − 5×(-143.6) ≈ -148 ± 9 kcal/mol

ZrSe2 + Tb2Se3 = Tb2ZrSe5
Formation energies (kcal/mol): ZrSe2 -105; Tb2Se3 -250; Tb2ZrSe5 -356.
ΔE = 1×(-356) − 1×(-105) − 1×(-250) = -1 ± 6 kcal/mol

2 CuS + SnS = Cu2SnS3
Formation energies (kcal/mol): CuS -13.0; SnS -24.5; Cu2SnS3 -64.6.
ΔE = 1×(-64.6) − 2×(-13.0) − 1×(-24.5) ≈ -14 ± 3 kcal/mol

2 GeO2 + Ag2O = Ag2Ge2O5
Formation energies (kcal/mol): GeO2 -138.6; Ag2O -8.3; Ag2Ge2O5 -286.2.
ΔE = 1×(-286.2) − 2×(-138.6) − 1×(-8.3) ≈ -1 ± 3 kcal/mol

2 ReO2 + PbO2 = PbRe2O6
Formation energies (kcal/mol): ReO2 -106.7; PbO2 -64.9; PbRe2O6 -313.9.
ΔE = 1×(-313.9) − 2×(-106.7) − 1×(-64.9) ≈ -36 ± 3 kcal/mol

Pr2O3 + 2 TeO2 = Pr2Te2O7
Formation energies (kcal/mol): Pr2O3 -429.7; TeO2 -77.7; Pr2Te2O7 -601.8.
ΔE = 1×(-601.8) − 1×(-429.7) − 2×(-77.7) ≈ -17 ± 8 kcal/mol

LiI + 3 CsI = Cs3LiI4
Formation energies (kcal/mol): LiI -65; CsI -83; Cs3LiI4 -309.
ΔE = 1×(-309) − 1×(-65) − 3×(-83) = 5 ± 1.3 kcal/mol

3 RbCl + FeCl2 = Rb3FeCl5
Formation energies (kcal/mol): RbCl -104; FeCl2 -83; Rb3FeCl5 -400.
ΔE = 1×(-400) − 3×(-104) − 1×(-83) = -5 ± 1.5 kcal/mol

SnSe2 + K2Se = K2SnSe3
Formation energies (kcal/mol): SnSe2 -30; K2Se -89; K2SnSe3 -144.
ΔE = 1×(-144) − 1×(-30) − 1×(-89) = -25 ± 4 kcal/mol

2 GeS2 + Cs2S = Cs2Ge2S5
Formation energies (kcal/mol): GeS2 -30.5; Cs2S -86.3; Cs2Ge2S5 -202.1.
ΔE = 1×(-202.1) − 2×(-30.5) − 1×(-86.3) ≈ -55 ± 5 kcal/mol